Relaxed crystal structure (calculated, ±0.07 eV/atom)

UNi2P2
Space group I4/mmm (No. 139), 10 atoms in the conventional cell
Cell: a = 3.816 Å, c = 9.654 Å
U ×2 at 0.0000 0.0000 0.0000
Ni ×4 at 0.0000 0.5000 0.7500
P ×4 at 0.0000 0.0000 0.6218
Volume 70.3 Å³ per formula unit, formation energy -0.924 eV/atom